# Relaxed crystal structures (computed, from a machine-learned potential, ±0.03 eV/atom)

Li2CoV3O8
Space group P1 (No. 1), 28 atoms in the conventional cell
Cell: a = 5.767 Å, b = 5.812 Å, c = 8.093 Å, α = 90.22 °, β = 90.80 °, γ = 91.22 °
Li ×1 at 0.7448 0.5003 0.6241; neighbours 4 O at 1.92–1.96 Å
Li ×1 at 0.2479 0.9995 0.1245; neighbours 4 O at 1.90–1.94 Å
Li ×1 at 0.2470 0.4971 0.3746; neighbours 4 O at 1.92–1.95 Å
Li ×1 at 0.7579 0.9997 0.8794; neighbours 4 O at 1.90–1.95 Å
V ×1 at 0.7541 0.7462 0.2506; neighbours 6 O at 1.86–2.00 Å
V ×1 at 0.4969 0.0031 0.4966; neighbours 6 O at 1.94–2.02 Å, 2 V at 2.81–2.83 Å
V ×1 at 0.7475 0.2457 0.2512; neighbours 6 O at 1.87–1.98 Å, 1 V at 2.83 Å
V ×1 at 0.2462 0.2515 0.7516; neighbours 6 O at 1.96–2.04 Å, 2 V at 2.81 Å
V ×1 at 0.9987 0.4969 0.9890; neighbours 6 O at 1.81–2.00 Å, 1 V at 2.81 Å
V ×1 at 0.2672 0.7665 0.7514; neighbours 6 O at 1.80–2.06 Å, 2 V at 2.81 Å
Co ×1 at 0.0016 0.9982 0.4997; neighbours 6 O at 1.92–1.95 Å
Co ×1 at 0.4970 0.4995 0.0025; neighbours 6 O at 1.92–1.94 Å
O ×1 at 0.9750 0.4959 0.2348; neighbours 1 Li at 1.92 Å, 3 V at 1.94–2.00 Å
O ×1 at 0.4832 0.9950 0.7463; neighbours 3 V at 1.80–2.04 Å, 1 Li at 1.90 Å
O ×1 at 0.0143 0.5111 0.7655; neighbours 3 V at 1.81–2.06 Å, 1 Li at 1.92 Å
O ×1 at 0.5289 0.0029 0.2507; neighbours 3 V at 1.87–2.00 Å, 1 Li at 1.90 Å
O ×1 at 0.9786 0.0043 0.2623; neighbours 1 Co at 1.92 Å, 1 Li at 1.93 Å, 2 V at 1.96 Å
O ×1 at 0.4727 0.5082 0.7641; neighbours 1 Co at 1.93 Å, 2 V at 1.93–1.96 Å, 1 Li at 1.95 Å
O ×1 at 0.7627 0.2254 0.4878; neighbours 2 V at 1.92–1.99 Å, 1 Co at 1.93 Å, 1 Li at 1.94 Å
O ×1 at 0.2553 0.7209 0.9921; neighbours 1 Co at 1.92 Å, 1 Li at 1.94 Å, 2 V at 1.95–1.97 Å
O ×1 at 0.7495 0.7695 0.4799; neighbours 2 V at 1.86–2.02 Å, 1 Co at 1.95 Å, 1 Li at 1.96 Å
O ×1 at 0.2437 0.2778 0.9941; neighbours 2 V at 1.92–1.97 Å, 1 Co at 1.93 Å, 1 Li at 1.94 Å
O ×1 at 0.2508 0.2234 0.5100; neighbours 1 Co at 1.92 Å, 1 Li at 1.94 Å, 2 V at 1.94–1.96 Å
O ×1 at 0.7495 0.7256 0.0174; neighbours 2 V at 1.89–1.99 Å, 1 Co at 1.94 Å, 1 Li at 1.95 Å
O ×1 at 0.2397 0.7716 0.5135; neighbours 1 Co at 1.93 Å, 2 V at 1.93–1.99 Å, 1 Li at 1.95 Å
O ×1 at 0.7419 0.2799 0.0085; neighbours 1 Co at 1.92 Å, 2 V at 1.93–1.98 Å, 1 Li at 1.94 Å
O ×1 at 0.0227 0.9923 0.7381; neighbours 1 Li at 1.92 Å, 1 Co at 1.93 Å, 2 V at 1.95 Å
O ×1 at 0.5245 0.4919 0.2399; neighbours 1 Co at 1.93 Å, 2 V at 1.95–1.96 Å, 1 Li at 1.95 Å
Volume 135.6 Å³ per formula unit, formation energy -2.288 eV/atom

---

Li2CoVO4
Space group P-1 (No. 2), 24 atoms in the conventional cell
Cell: a = 5.088 Å, b = 5.820 Å, c = 7.721 Å, α = 77.65 °, β = 71.08 °, γ = 89.53 °
Li ×2 at 0.8417 0.0833 0.6580; neighbours 6 O at 2.02–2.21 Å
Li ×2 at 0.5022 0.2572 0.9998; neighbours 6 O at 2.01–2.22 Å
Li ×2 at 0.8308 0.5849 0.6642; neighbours 6 O at 2.00–2.19 Å
V ×2 at 0.3297 0.3252 0.6714; neighbours 6 O at 1.82–2.02 Å
V ×1 at 0.0000 0.5000 0.0000; neighbours 6 O at 1.87–2.00 Å
Co ×2 at 0.3396 0.8354 0.6632; neighbours 6 O at 2.03–2.12 Å
Co ×1 at 0.0000 0.0000 0.0000; neighbours 6 O at 2.05–2.12 Å
O ×2 at 0.2762 0.6062 0.5033; neighbours 2 V at 1.94–2.01 Å, 3 Li at 2.07–2.19 Å, 1 Co at 2.09 Å
O ×2 at 0.2513 0.1366 0.5088; neighbours 1 V at 1.96 Å, 3 Li at 2.00–2.15 Å, 2 Co at 2.03–2.06 Å
O ×2 at 0.6072 0.4687 0.1646; neighbours 2 V at 1.98–2.02 Å, 3 Li at 2.01–2.18 Å, 1 Co at 2.05 Å
O ×2 at 0.5802 0.9299 0.1809; neighbours 1 V at 1.82 Å, 3 Li at 2.08–2.22 Å, 2 Co at 2.12 Å
O ×2 at 0.9377 0.3074 0.8298; neighbours 2 V at 1.96–2.00 Å, 3 Li at 2.02–2.21 Å, 1 Co at 2.07 Å
O ×2 at 0.9279 0.7724 0.8481; neighbours 1 V at 1.87 Å, 2 Co at 2.05–2.10 Å, 3 Li at 2.11–2.21 Å
Volume 70.3 Å³ per formula unit, formation energy -2.157 eV/atom

---

Li2CoV3O8
Space group R3 (No. 146), 42 atoms in the conventional cell
Cell: a = 5.810 Å, c = 14.382 Å
Li ×3 at 0.0000 0.0000 0.8765; neighbours 4 O at 1.93–1.96 Å
Li ×3 at 0.6667 0.3333 0.8296; neighbours 6 O at 2.03–2.09 Å
V ×9 at 0.9935 0.5257 1.0000; neighbours 6 O at 1.73–2.09 Å, 2 V at 2.86 Å
Co ×3 at 0.3333 0.6667 0.7910; neighbours 4 O at 1.95–1.98 Å
O ×3 at 0.0000 0.0000 0.7424; neighbours 1 Li at 1.93 Å, 3 V at 1.98 Å
O ×9 at 0.8052 0.1657 0.9271; neighbours 2 V at 1.73–2.09 Å, 2 Li at 1.96–2.09 Å
O ×9 at 0.9765 0.4735 0.7391; neighbours 2 V at 1.90–2.00 Å, 1 Co at 1.95 Å, 1 Li at 2.03 Å
O ×3 at 0.3333 0.6667 0.9285; neighbours 1 Co at 1.98 Å, 3 V at 2.00 Å
Volume 140.2 Å³ per formula unit, formation energy -2.323 eV/atom

---

Li11Co4V12O32
Space group P1 (No. 1), 59 atoms in the conventional cell
Cell: a = 8.160 Å, b = 8.193 Å, c = 8.200 Å, α = 89.69 °, β = 89.64 °, γ = 89.75 °
Li ×1 at 0.8736 0.1240 0.9986; neighbours 6 O at 2.05–2.14 Å
Li ×1 at 0.2520 0.4943 0.8684; neighbours 4 O at 1.90–1.93 Å
Li ×1 at 0.6234 0.1287 0.7534; neighbours 6 O at 2.02–2.17 Å
Li ×1 at 0.8730 0.8807 0.7608; neighbours 6 O at 2.06–2.26 Å
Li ×1 at 0.3731 0.1189 0.5008; neighbours 6 O at 1.99–2.16 Å
Li ×1 at 0.6194 0.3796 0.5018; neighbours 6 O at 2.12–2.21 Å
Li ×1 at 0.1288 0.8716 0.5004; neighbours 6 O at 2.09–2.16 Å
Li ×1 at 0.8813 0.6283 0.5018; neighbours 6 O at 1.98–2.14 Å
Li ×1 at 0.1198 0.1269 0.2396; neighbours 6 O at 2.07–2.26 Å
Li ×1 at 0.8708 0.3770 0.2451; neighbours 6 O at 2.04–2.17 Å
Li ×1 at 0.5061 0.7471 0.1302; neighbours 4 O at 1.88–1.93 Å
V ×1 at 0.8724 0.6256 0.0030; neighbours 6 O at 1.97–2.04 Å, 3 V at 2.81–2.86 Å
V ×1 at 0.1281 0.8718 0.0006; neighbours 6 O at 1.93–2.03 Å, 2 V at 2.79 Å
V ×1 at 0.3770 0.1272 0.9955; neighbours 6 O at 1.95–2.04 Å, 2 V at 2.80–2.87 Å
V ×1 at 0.8800 0.3784 0.7579; neighbours 6 O at 1.94–2.06 Å, 1 V at 2.86 Å
V ×1 at 0.6164 0.6258 0.7664; neighbours 6 O at 1.82–2.08 Å, 2 V at 2.86 Å
V ×1 at 0.3731 0.8787 0.7618; neighbours 6 O at 1.85–2.00 Å, 3 V at 2.79–2.86 Å
V ×1 at 0.8749 0.1245 0.5018; neighbours 6 O at 1.98–2.05 Å
V ×1 at 0.1422 0.3773 0.5037; neighbours 6 O at 1.79–2.08 Å
V ×1 at 0.6214 0.8592 0.4968; neighbours 6 O at 1.80–2.06 Å
V ×1 at 0.1202 0.6276 0.2392; neighbours 6 O at 1.86–2.02 Å, 3 V at 2.79–2.87 Å
V ×1 at 0.3747 0.3851 0.2323; neighbours 6 O at 1.81–2.09 Å, 1 V at 2.87 Å
V ×1 at 0.6224 0.1183 0.2448; neighbours 6 O at 1.95–2.07 Å, 1 V at 2.87 Å
Co ×1 at 0.6238 0.3759 0.9979; neighbours 6 O at 1.90–1.95 Å
Co ×1 at 0.1266 0.1273 0.7520; neighbours 6 O at 1.92–1.95 Å
Co ×1 at 0.3713 0.6295 0.4999; neighbours 6 O at 2.02–2.13 Å
Co ×1 at 0.8707 0.8746 0.2481; neighbours 6 O at 1.91–1.95 Å
O ×1 at 0.6153 0.1430 0.9989; neighbours 1 Co at 1.91 Å, 2 V at 1.95–2.03 Å, 2 Li at 2.02–2.11 Å
O ×1 at 0.3910 0.3700 0.0061; neighbours 2 V at 1.86–2.00 Å, 1 Li at 1.90 Å, 1 Co at 1.90 Å
O ×1 at 0.1216 0.6297 0.0123; neighbours 3 V at 1.86–2.04 Å, 1 Li at 1.93 Å
O ×1 at 0.8911 0.8671 0.0123; neighbours 2 V at 1.94–1.99 Å, 1 Co at 1.94 Å, 2 Li at 2.07–2.11 Å
O ×1 at 0.1337 0.1075 0.9887; neighbours 2 V at 1.93–1.99 Å, 1 Co at 1.95 Å, 2 Li at 2.07–2.13 Å
O ×1 at 0.3711 0.8779 0.9877; neighbours 3 V at 1.85–2.04 Å, 1 Li at 1.93 Å
O ×1 at 0.6301 0.6086 0.9928; neighbours 2 V at 1.86–1.98 Å, 1 Li at 1.89 Å, 1 Co at 1.91 Å
O ×1 at 0.8598 0.3852 0.9969; neighbours 1 Co at 1.93 Å, 2 V at 1.97 Å, 2 Li at 2.04–2.14 Å
O ×1 at 0.3643 0.1133 0.7558; neighbours 2 V at 1.92–1.97 Å, 1 Co at 1.94 Å, 2 Li at 2.09–2.12 Å
O ×1 at 0.1356 0.8936 0.7542; neighbours 1 Co at 1.92 Å, 2 V at 1.94–2.03 Å, 2 Li at 2.09–2.15 Å
O ×1 at 0.8534 0.6284 0.7605; neighbours 3 V at 1.93–2.06 Å, 2 Li at 2.07–2.13 Å
O ×1 at 0.6376 0.3885 0.7601; neighbours 2 V at 1.95–1.98 Å, 1 Co at 1.95 Å, 2 Li at 2.13 Å
O ×1 at 0.3946 0.6360 0.7455; neighbours 2 V at 1.82–2.00 Å, 1 Li at 1.92 Å, 1 Co at 2.02 Å
O ×1 at 0.6168 0.8693 0.7398; neighbours 3 V at 1.99 Å, 2 Li at 2.10–2.13 Å
O ×1 at 0.8898 0.1312 0.7486; neighbours 1 Co at 1.93 Å, 2 V at 2.03 Å, 3 Li at 2.05–2.17 Å
O ×1 at 0.1169 0.3614 0.7365; neighbours 1 Li at 1.90 Å, 2 V at 1.92–1.94 Å, 1 Co at 1.92 Å
O ×1 at 0.3854 0.8777 0.5230; neighbours 2 V at 1.94–1.96 Å, 2 Li at 1.99–2.10 Å, 1 Co at 2.05 Å
O ×1 at 0.6297 0.6407 0.5133; neighbours 2 V at 1.80–2.08 Å, 2 Li at 2.06–2.14 Å, 1 Co at 2.11 Å
O ×1 at 0.8873 0.3677 0.5091; neighbours 3 V at 2.00–2.08 Å, 3 Li at 2.14–2.19 Å
O ×1 at 0.1179 0.1350 0.5147; neighbours 1 Co at 1.95 Å, 2 V at 1.99 Å, 3 Li at 2.09–2.26 Å
O ×1 at 0.8652 0.8830 0.4850; neighbours 1 Co at 1.94 Å, 2 V at 1.99 Å, 3 Li at 2.09–2.26 Å
O ×1 at 0.6323 0.1106 0.4965; neighbours 3 V at 1.98–2.07 Å, 3 Li at 2.11–2.21 Å
O ×1 at 0.3608 0.3707 0.4863; neighbours 2 V at 1.79–2.09 Å, 2 Li at 2.07–2.12 Å, 1 Co at 2.13 Å
O ×1 at 0.1229 0.6132 0.4771; neighbours 2 V at 1.95 Å, 2 Li at 1.98–2.13 Å, 1 Co at 2.04 Å
O ×1 at 0.6341 0.8815 0.2643; neighbours 1 Li at 1.88 Å, 2 V at 1.92–1.95 Å, 1 Co at 1.94 Å
O ×1 at 0.8657 0.1130 0.2524; neighbours 1 Co at 1.95 Å, 2 V at 1.99–2.05 Å, 3 Li at 2.08–2.16 Å
O ×1 at 0.1304 0.3825 0.2613; neighbours 3 V at 1.99–2.02 Å, 2 Li at 2.10–2.12 Å
O ×1 at 0.3654 0.6044 0.2540; neighbours 2 V at 1.81–2.01 Å, 1 Li at 1.92 Å, 1 Co at 2.03 Å
O ×1 at 0.6134 0.3599 0.2338; neighbours 1 Co at 1.94 Å, 2 V at 1.96–1.98 Å, 2 Li at 2.11–2.21 Å
O ×1 at 0.3768 0.1461 0.2391; neighbours 3 V at 1.96–2.02 Å, 2 Li at 2.10–2.16 Å
O ×1 at 0.1052 0.8649 0.2468; neighbours 1 Co at 1.91 Å, 2 V at 1.95–2.03 Å, 2 Li at 2.09–2.15 Å
O ×1 at 0.8855 0.6377 0.2441; neighbours 2 V at 1.92–1.98 Å, 1 Co at 1.94 Å, 2 Li at 2.11–2.14 Å
Volume 548.2 Å³ per formula unit, formation energy -2.290 eV/atom

---

Li4CoV3O10
Space group P1 (No. 1), 18 atoms in the conventional cell
Cell: a = 4.581 Å, b = 6.541 Å, c = 6.609 Å, α = 89.98 °, β = 89.93 °, γ = 89.52 °
Li ×1 at 0.0281 0.9620 0.0087; neighbours 5 O at 1.90–2.23 Å
Li ×1 at 0.0271 0.9623 0.4987; neighbours 5 O at 1.90–2.24 Å
Li ×1 at 0.9796 0.5020 0.5194; neighbours 4 O at 1.89–2.16 Å
Li ×1 at 0.9859 0.5048 0.9905; neighbours 4 O at 1.88–2.16 Å
V ×1 at 0.6046 0.7543 0.2533; neighbours 5 O at 1.66–2.01 Å
V ×1 at 0.4974 0.2468 0.2532; neighbours 4 O at 1.69–1.73 Å
V ×1 at 0.3798 0.2479 0.7522; neighbours 5 O at 1.63–2.00 Å
Co ×1 at 0.5136 0.7453 0.7536; neighbours 4 O at 1.92–2.01 Å
O ×1 at 0.2714 0.2477 0.0449; neighbours 2 V at 1.72–2.00 Å, 2 Li at 2.15–2.20 Å
O ×1 at 0.2447 0.7806 0.2525; neighbours 1 V at 1.66 Å, 2 Li at 2.23 Å
O ×1 at 0.7140 0.4553 0.2537; neighbours 2 V at 1.69–2.01 Å, 2 Li at 2.16 Å
O ×1 at 0.7335 0.0457 0.2530; neighbours 2 V at 1.70–2.00 Å, 2 Li at 2.17 Å
O ×1 at 0.2688 0.2468 0.4608; neighbours 2 V at 1.73–1.99 Å, 2 Li at 2.16–2.19 Å
O ×1 at 0.7557 0.7455 0.5171; neighbours 1 V at 1.88 Å, 2 Li at 1.89 Å, 1 Co at 1.92 Å
O ×1 at 0.2572 0.9916 0.7537; neighbours 1 V at 1.77 Å, 1 Co at 1.99 Å, 2 Li at 1.99 Å
O ×1 at 0.2474 0.5033 0.7531; neighbours 1 V at 1.77 Å, 2 Li at 1.97 Å, 1 Co at 2.01 Å
O ×1 at 0.7349 0.2554 0.7498; neighbours 1 V at 1.63 Å
O ×1 at 0.7564 0.7453 0.9893; neighbours 1 V at 1.88 Å, 2 Li at 1.88 Å, 1 Co at 1.92 Å
Volume 198.0 Å³ per formula unit, formation energy -2.273 eV/atom

---

LiCoV2O6
Space group P1 (No. 1), 10 atoms in the conventional cell
Cell: a = 4.913 Å, b = 4.998 Å, c = 5.230 Å, α = 116.21 °, β = 90.77 °, γ = 118.91 °
Li ×1 at 0.6852 0.3934 0.1170; neighbours 6 O at 1.98–2.21 Å
V ×1 at 0.4765 0.9562 0.4757; neighbours 6 O at 1.69–2.33 Å
V ×1 at 0.9989 0.9662 0.9823; neighbours 6 O at 1.69–2.28 Å
Co ×1 at 0.2282 0.4306 0.6359; neighbours 6 O at 1.94–2.28 Å
O ×1 at 0.9050 0.5436 0.7971; neighbours 2 V at 1.69–2.33 Å, 1 Co at 2.01 Å, 1 Li at 2.21 Å
O ×1 at 0.6359 0.9218 0.7929; neighbours 2 V at 1.89–1.93 Å, 1 Co at 2.03 Å, 1 Li at 2.10 Å
O ×1 at 0.7610 0.9169 0.2955; neighbours 2 V at 1.74–2.06 Å, 1 Li at 2.18 Å, 1 Co at 2.28 Å
O ×1 at 0.2819 0.1690 0.7964; neighbours 2 V at 1.86–2.08 Å, 1 Co at 1.94 Å, 1 Li at 2.02 Å
O ×1 at 0.3853 0.1653 0.3099; neighbours 2 V at 1.81–2.03 Å, 1 Li at 1.98 Å, 1 Co at 2.07 Å
O ×1 at 0.1421 0.5362 0.2956; neighbours 2 V at 1.69–2.28 Å, 1 Li at 2.06 Å, 1 Co at 2.16 Å
Volume 96.6 Å³ per formula unit, formation energy -2.177 eV/atom

---

# Relaxed crystal structure (±0.7 kcal/mol per atom)

### Li2CoV3O8
Space group P1 (No. 1), 28 atoms in the conventional cell
Cell: a = 5.786 Å, b = 5.794 Å, c = 9.997 Å, α = 74.15 °, β = 74.05 °, γ = 60.37 °
Li ×1 at 0.4374 0.4384 0.6876
Li ×1 at 0.9380 0.9380 0.1893
Li ×1 at 0.0598 0.0612 0.8113
Li ×1 at 0.5643 0.5630 0.3169
V ×1 at 0.5188 0.4763 0.0065
V ×1 at 0.0081 0.0041 0.4902
V ×1 at 0.4753 0.9966 0.0045
V ×1 at 0.0025 0.5037 0.5004
V ×1 at 0.9948 0.5218 0.0029
V ×1 at 0.5040 0.0053 0.5020
Co ×1 at 0.2543 0.2539 0.2492
Co ×1 at 0.7478 0.7436 0.7445
O ×1 at 0.1298 0.1307 0.6074
O ×1 at 0.6295 0.6300 0.1150
O ×1 at 0.3651 0.3643 0.8972
O ×1 at 0.8685 0.8705 0.3898
O ×1 at 0.6349 0.1077 0.6084
O ×1 at 0.1603 0.5944 0.1197
O ×1 at 0.6347 0.6388 0.6012
O ×1 at 0.1299 0.1592 0.1192
O ×1 at 0.1093 0.6296 0.6081
O ×1 at 0.5956 0.1300 0.1199
O ×1 at 0.3925 0.8636 0.8932
O ×1 at 0.9187 0.3649 0.3744
O ×1 at 0.8666 0.8436 0.8944
O ×1 at 0.3604 0.3554 0.3785
O ×1 at 0.8423 0.3920 0.8934
O ×1 at 0.3570 0.9195 0.3750
Volume 138.2 Å³ per formula unit, formation energy -741 kcal/mol